Relaxed crystal structures (computed, ±5 kJ/mol per atom)

Sr3Sc2N4
Space group Pnna (No. 52), 36 atoms in the conventional cell
Cell: a = 6.158 Å, b = 10.860 Å, c = 9.770 Å
Sr ×8 at 0.6143 0.6544 0.9158
Sr ×4 at 0.7500 0.0000 0.9026
Sc ×4 at 0.7500 0.0000 0.2348
Sc ×4 at 0.6538 0.7500 0.2500
N ×8 at 0.8743 0.8529 0.1235
N ×8 at 0.5001 0.9050 0.3376
Volume 163.3 Å³ per formula unit, formation energy -1002 kJ/mol

Sr3ScN3
Space group P6_3/m (No. 176), 14 atoms in the conventional cell
Cell: a = 7.912 Å, c = 5.344 Å
Sr ×6 at 0.9319 0.6580 0.2500
Sc ×2 at 0.6667 0.3333 0.7500
N ×6 at 0.9072 0.6088 0.7500
Volume 144.9 Å³ per formula unit, formation energy -530 kJ/mol

ScTaN
Space group P-3m1 (No. 164), 6 atoms in the conventional cell
Cell: a = 3.067 Å, c = 10.279 Å
Sc ×1 at 0.0000 0.0000 0.5000
Sc ×1 at 0.0000 0.0000 0.0000
Ta ×2 at 0.6667 0.3333 0.7549
N ×2 at 0.6667 0.3333 0.3719
Volume 41.9 Å³ per formula unit, formation energy -324 kJ/mol